# Relaxed crystal structures (calculated, machine-learned potential, ±1.5 kcal/mol per atom)

### Zr11VO24
Space group Pmm2 (No. 25), 36 atoms in the conventional cell
Cell: a = 7.194 Å, b = 10.634 Å, c = 5.162 Å
Zr ×2 at 0.2446 0.0000 0.7572; neighbours 8 O at 2.06–2.37 Å
Zr ×4 at 0.2528 0.3330 0.7463; neighbours 8 O at 2.01–2.46 Å
Zr ×2 at 0.5000 0.8346 0.2598; neighbours 8 O at 2.03–2.46 Å
Zr ×1 at 0.5000 0.5000 0.2233; neighbours 8 O at 2.12–2.30 Å
Zr ×2 at 0.0000 0.8267 0.2526; neighbours 8 O at 2.10–2.40 Å
V ×1 at 0.0000 0.5000 0.2801; neighbours 6 O at 1.82–2.34 Å
O ×4 at 0.2540 0.8333 0.4603; neighbours 4 Zr at 2.05–2.34 Å
O ×4 at 0.2336 0.8307 0.9607; neighbours 4 Zr at 2.07–2.46 Å
O ×2 at 0.2305 0.5000 0.4241; neighbours 1 V at 1.82 Å, 3 Zr at 2.20–2.44 Å
O ×2 at 0.2899 0.5000 0.9233; neighbours 3 Zr at 2.01–2.16 Å
O ×2 at 0.5000 0.6776 0.0352; neighbours 4 Zr at 2.03–2.32 Å
O ×2 at 0.5000 0.6561 0.5302; neighbours 4 Zr at 2.10–2.36 Å
O ×1 at 0.5000 0.0000 0.5590; neighbours 4 Zr at 2.10–2.34 Å
O ×1 at 0.5000 0.0000 0.0485; neighbours 4 Zr at 2.07–2.37 Å
O ×1 at 0.0000 0.0000 0.5507; neighbours 4 Zr at 2.06–2.40 Å
O ×1 at 0.0000 0.0000 0.0586; neighbours 4 Zr at 2.10–2.35 Å
O ×2 at 0.0000 0.3553 0.0641; neighbours 1 V at 1.90 Å, 3 Zr at 2.17–2.46 Å
O ×2 at 0.0000 0.3260 0.5588; neighbours 3 Zr at 2.06–2.27 Å, 1 V at 2.34 Å
Volume 394.9 Å³ per formula unit, formation energy -3033 kcal/mol

---

### Cs2CaCl4O2
Space group P-1 (No. 2), 9 atoms in the conventional cell
Cell: a = 4.893 Å, b = 7.095 Å, c = 8.145 Å, α = 66.39 °, β = 89.00 °, γ = 75.73 °
Cs ×2 at 0.1661 0.1850 0.1785; neighbours 2 O at 3.00–3.20 Å, 8 Cl at 3.38–4.37 Å
Ca ×1 at 0.5000 0.5000 0.5000; neighbours 2 O at 2.29 Å, 6 Cl at 2.67–3.40 Å
Cl ×2 at 0.1784 0.1932 0.6107; neighbours 1 O at 1.66 Å, 2 Ca at 2.85–3.40 Å, 3 Cs at 3.38–3.56 Å
Cl ×2 at 0.3776 0.6565 0.1447; neighbours 1 Ca at 2.67 Å, 5 Cs at 3.42–4.37 Å
O ×2 at 0.8785 0.2420 0.4906; neighbours 1 Cl at 1.66 Å, 1 Ca at 2.29 Å, 2 Cs at 3.00–3.20 Å
Volume 250.1 Å³ per formula unit, formation energy -362 kcal/mol

---

### Th2HN3
Space group P3m1 (No. 156), 6 atoms in the conventional cell
Cell: a = 4.010 Å, c = 6.039 Å
Th ×1 at 0.6667 0.3333 0.2518; neighbours 7 N at 2.39–2.73 Å
Th ×1 at 0.3333 0.6667 0.7352; neighbours 7 N at 2.31–2.86 Å
H ×1 at 0.0000 0.0000 0.8431; neighbours 1 N at 1.03 Å
N ×1 at 0.6667 0.3333 0.6543; neighbours 4 Th at 2.37–2.43 Å
N ×1 at 0.3333 0.6667 0.3528; neighbours 4 Th at 2.31–2.39 Å
N ×1 at 0.0000 0.0000 0.0129; neighbours 1 H at 1.03 Å, 6 Th at 2.73–2.86 Å
Volume 84.1 Å³ per formula unit, formation energy -191 kcal/mol

---

### MgPrV2O6
Space group Pc (No. 7), 20 atoms in the conventional cell
Cell: a = 5.244 Å, b = 5.383 Å, c = 9.179 Å, β = 124.80 °
Pr ×2 at 0.7573 0.2978 0.7497; neighbours 12 O at 2.30–3.27 Å
Mg ×2 at 0.2291 0.8016 0.7497; neighbours 6 O at 2.09–2.38 Å
V ×2 at 0.9965 0.7588 0.9984; neighbours 6 O at 1.83–2.03 Å
V ×2 at 0.4999 0.7524 0.5005; neighbours 6 O at 1.92–2.08 Å
O ×2 at 0.3317 0.7996 0.2508; neighbours 2 V at 1.95–1.96 Å, 1 Mg at 2.21 Å, 2 Pr at 2.30–3.05 Å
O ×2 at 0.1565 0.0209 0.9490; neighbours 2 V at 1.83–2.00 Å, 2 Pr at 2.36–3.25 Å, 1 Mg at 2.38 Å
O ×2 at 0.7725 0.0286 0.5552; neighbours 2 V at 1.91 Å, 2 Pr at 2.34–3.27 Å, 1 Mg at 2.35 Å
O ×2 at 0.8811 0.5453 0.5561; neighbours 2 V at 1.92–2.08 Å, 1 Mg at 2.17 Å, 2 Pr at 2.58–2.64 Å
O ×2 at 0.2549 0.5558 0.9404; neighbours 2 V at 1.97–2.03 Å, 1 Mg at 2.14 Å, 2 Pr at 2.57–2.66 Å
O ×2 at 0.6205 0.2727 0.2502; neighbours 2 V at 1.99 Å, 1 Mg at 2.09 Å, 2 Pr at 2.42–3.15 Å
Volume 106.4 Å³ per formula unit, formation energy -681 kcal/mol